Mixtures of solids and their lowest-energy products at 0 K (computed)

2 AgF + Co → 2 Ag + CoF2
Formation energies (kcal/mol): AgF -49; Co 0; Ag 0; CoF2 -161.
ΔE = 2×(0) + 1×(-161) − 2×(-49) − 1×(0) = -63 ± 2 kcal/mol

TiBr4 + TaBr5: no products of lower energy found

3 Tl2S + 2 Pm → 6 Tl + Pm2S3
Formation energies (kcal/mol): Tl2S -20; Pm 0; Tl 0; Pm2S3 -272.
ΔE = 6×(0) + 1×(-272) − 3×(-20) − 2×(0) = -212 ± 9 kcal/mol

Zr3N4 + 4 Al → 2 AlN + ZrAl2 + 2 ZrN
Formation energies (kcal/mol): Zr3N4 -271.7; Al 0.0; AlN -75.2; ZrAl2 -39.0; ZrN -87.1.
ΔE = 2×(-75.2) + 1×(-39.0) + 2×(-87.1) − 1×(-271.7) − 4×(0.0) ≈ -92 ± 20 kcal/mol

GeI4 + NaI: no products of lower energy found

Mn3N2 + 3 Be → 3 Mn + Be3N2
Formation energies (kcal/mol): Mn3N2 -41; Be 0; Mn 0; Be3N2 -144.
ΔE = 3×(0) + 1×(-144) − 1×(-41) − 3×(0) = -103 ± 15 kcal/mol

BeI2 + 2 Na → Be + 2 NaI
Formation energies (kcal/mol): BeI2 -50; Na 0; Be 0; NaI -69.
ΔE = 1×(0) + 2×(-69) − 1×(-50) − 2×(0) = -88 ± 2 kcal/mol

Zn3N2 + 2 Al → 3 Zn + 2 AlN
Formation energies (kcal/mol): Zn3N2 -5.5; Al 0.0; Zn 0.0; AlN -75.2.
ΔE = 3×(0.0) + 2×(-75.2) − 1×(-5.5) − 2×(0.0) ≈ -145 ± 14 kcal/mol

ZnS + Mo: no products of lower energy found

12 HF + 3 Sn → 3 H2 + 2 H3F2 + Sn3F8
Formation energies (kcal/mol): HF -75.5; Sn 0.0; H2 0.0; H3F2 -152.9; Sn3F8 -643.1.
ΔE = 3×(0.0) + 2×(-152.9) + 1×(-643.1) − 12×(-75.5) − 3×(0.0) ≈ -43 ± 30 kcal/mol

---

BaBr2 + La: no products of lower energy found
ErI3 + Co: no products of lower energy found
KBr + HBr: no products of lower energy found

---

Si3N4 + 5 Pm → 4 PmN + PmSi3
Formation energies (kJ/mol): Si3N4 −844.4; Pm 0.0; PmN −318.7; PmSi3 −127.2.
ΔE = 4×(−318.7) + 1×(−127.2) − 1×(−844.4) − 5×(0.0) ≈ −558 ± 100 kJ/mol

WO3 + Ag2O → Ag2WO4
Formation energies (kJ/mol): WO3 −850.9; Ag2O −34.8; Ag2WO4 −925.3.
ΔE = 1×(−925.3) − 1×(−850.9) − 1×(−34.8) ≈ −40 ± 11 kJ/mol